Crystal structures (computed, ±3 kJ/mol per atom)

Li2CoCr2O6
Space group P-1 (No. 2), 33 atoms in the conventional cell
Cell: a = 6.418 Å, b = 6.443 Å, c = 8.125 Å, α = 70.55 °, β = 70.89 °, γ = 82.04 °
Li ×2 at 0.5009 0.8271 0.6666; neighbours 6 O at 2.08–2.18 Å
Li ×2 at 0.1723 0.8176 0.0026; neighbours 6 O at 2.03–2.17 Å
Li ×2 at 0.8402 0.4998 0.6630; neighbours 6 O at 2.09–2.15 Å
Cr ×2 at 0.1676 0.8333 0.5025; neighbours 6 O at 1.92–1.98 Å
Cr ×2 at 0.5137 0.8227 0.1692; neighbours 6 O at 1.88–1.99 Å
Cr ×2 at 0.8370 0.8336 0.8326; neighbours 6 O at 1.93–1.98 Å
Co ×1 at 0.5000 0.5000 0.5000; neighbours 6 O at 1.90–1.92 Å
Co ×2 at 0.8292 0.5055 0.1656; neighbours 6 O at 1.89–1.94 Å
O ×2 at 0.1592 0.8061 0.7524; neighbours 1 Co at 1.89 Å, 2 Cr at 1.96 Å, 2 Li at 2.08 Å
O ×2 at 0.4860 0.8160 0.4166; neighbours 1 Co at 1.92 Å, 2 Cr at 1.93 Å, 2 Li at 2.09–2.18 Å
O ×2 at 0.8232 0.8254 0.0770; neighbours 2 Cr at 1.88–1.94 Å, 1 Co at 1.94 Å, 2 Li at 2.12–2.17 Å
O ×2 at 0.4906 0.4862 0.7394; neighbours 1 Cr at 1.88 Å, 2 Co at 1.90–1.94 Å, 2 Li at 2.08–2.13 Å
O ×2 at 0.8157 0.4824 0.4111; neighbours 2 Co at 1.92 Å, 1 Cr at 1.92 Å, 2 Li at 2.10–2.14 Å
O ×2 at 0.8040 0.1586 0.7490; neighbours 3 Cr at 1.93–1.98 Å, 2 Li at 2.09–2.13 Å
O ×2 at 0.1412 0.4868 0.0809; neighbours 2 Co at 1.89–1.93 Å, 1 Cr at 1.95 Å, 2 Li at 2.03–2.15 Å
O ×2 at 0.1550 0.1566 0.4090; neighbours 3 Cr at 1.93–1.97 Å, 2 Li at 2.09 Å
O ×2 at 0.4876 0.1413 0.0828; neighbours 3 Cr at 1.94–1.99 Å, 2 Li at 2.09–2.14 Å
Volume 99.7 Å³ per formula unit, formation energy -2150 kJ/mol

Li2Co2Cr3O12
Space group Pbcn (No. 60), 76 atoms in the conventional cell
Cell: a = 12.527 Å, b = 9.002 Å, c = 9.024 Å
Li ×8 at 0.1868 0.2190 0.2727; neighbours 4 O at 1.93–1.98 Å
Cr ×4 at 0.0000 0.4593 0.2500; neighbours 4 O at 1.63–1.67 Å
Cr ×8 at 0.1449 0.1023 0.6047; neighbours 4 O at 1.62–1.66 Å
Co ×8 at 0.1185 0.2526 0.9678; neighbours 6 O at 2.01–2.08 Å
O ×8 at 0.0224 0.1436 0.5641; neighbours 1 Cr at 1.62 Å, 1 Co at 2.04 Å
O ×8 at 0.0623 0.5620 0.3704; neighbours 1 Cr at 1.63 Å, 1 Co at 2.01 Å
O ×8 at 0.0897 0.3502 0.1667; neighbours 1 Cr at 1.67 Å, 1 Li at 1.95 Å, 1 Co at 2.03 Å
O ×8 at 0.1614 0.0811 0.1079; neighbours 1 Cr at 1.66 Å, 1 Li at 1.96 Å, 1 Co at 2.07 Å
O ×8 at 0.1759 0.1709 0.7690; neighbours 1 Cr at 1.65 Å, 1 Li at 1.98 Å, 1 Co at 2.07 Å
O ×8 at 0.2239 0.1738 0.4750; neighbours 1 Cr at 1.66 Å, 1 Li at 1.93 Å, 1 Co at 2.08 Å
Volume 254.4 Å³ per formula unit, formation energy -3165 kJ/mol

Li4Co3CrO8
Space group R-3m (No. 166), 48 atoms in the conventional cell
Cell: a = 5.639 Å, c = 14.051 Å
Li ×3 at 0.3333 0.6667 0.1667; neighbours 6 O at 2.06 Å
Li ×9 at 0.3333 0.1667 0.1667; neighbours 6 O at 2.09 Å
Cr ×3 at 0.6667 0.3333 0.3333; neighbours 6 O at 1.96 Å
Co ×9 at 0.1667 0.8333 0.3333; neighbours 6 O at 1.92 Å
O ×18 at 0.1699 0.3398 0.0746; neighbours 2 Co at 1.92 Å, 1 Cr at 1.96 Å, 3 Li at 2.06–2.09 Å
O ×6 at 0.0000 0.0000 0.2611; neighbours 3 Co at 1.92 Å, 3 Li at 2.10 Å
Volume 129.0 Å³ per formula unit, formation energy -2967 kJ/mol
Same arrangement of atoms: Li4CuFe3O8, Li4Co3TeO8, Li4Co3WO8, Li4Ni3WO8

Li3CoCr3O8
Space group P-1 (No. 2), 30 atoms in the conventional cell
Cell: a = 5.033 Å, b = 5.703 Å, c = 10.295 Å, α = 73.94 °, β = 76.52 °, γ = 73.78 °
Li ×1 at 0.5000 0.0000 0.0000; neighbours 6 O at 2.09–2.14 Å
Li ×2 at 0.5028 0.1352 0.2437; neighbours 6 O at 2.05–2.17 Å
Li ×1 at 0.5000 0.5000 0.0000; neighbours 6 O at 2.10 Å
Li ×2 at 0.5022 0.7382 0.5005; neighbours 6 O at 2.06–2.15 Å
Cr ×2 at 0.9998 0.1909 0.8761; neighbours 6 O at 1.95–1.98 Å
Cr ×2 at 0.0100 0.9367 0.3717; neighbours 6 O at 1.92–2.01 Å
Cr ×2 at 0.0033 0.4381 0.3712; neighbours 6 O at 1.95–1.98 Å
Co ×2 at 0.9912 0.3153 0.1246; neighbours 6 O at 1.89–1.94 Å
O ×2 at 0.7854 0.0125 0.8130; neighbours 1 Co at 1.92 Å, 2 Cr at 1.93–1.98 Å, 2 Li at 2.11 Å
O ×2 at 0.7730 0.1505 0.0607; neighbours 1 Co at 1.94 Å, 2 Cr at 1.97–1.98 Å, 3 Li at 2.05–2.11 Å
O ×2 at 0.7852 0.5318 0.8145; neighbours 1 Co at 1.90 Å, 2 Cr at 1.95 Å, 2 Li at 2.07–2.10 Å
O ×2 at 0.7737 0.9023 0.5589; neighbours 3 Cr at 1.96–2.01 Å, 3 Li at 2.12–2.17 Å
O ×2 at 0.7844 0.2650 0.3111; neighbours 2 Cr at 1.92–1.96 Å, 1 Co at 1.94 Å, 2 Li at 2.09–2.13 Å
O ×2 at 0.7885 0.6483 0.0527; neighbours 2 Co at 1.89–1.92 Å, 1 Cr at 1.95 Å, 2 Li at 2.10–2.14 Å
O ×2 at 0.7863 0.7790 0.3111; neighbours 3 Cr at 1.92–1.96 Å, 2 Li at 2.13–2.17 Å
O ×2 at 0.7806 0.4002 0.5559; neighbours 3 Cr at 1.95–1.98 Å, 2 Li at 2.06 Å
Volume 134.4 Å³ per formula unit, formation energy -3084 kJ/mol

Li4CoCr3O8
Space group P-1 (No. 2), 32 atoms in the conventional cell
Cell: a = 5.022 Å, b = 5.731 Å, c = 10.333 Å, α = 73.97 °, β = 76.31 °, γ = 73.46 °
Li ×2 at 0.4975 0.2476 0.5031; neighbours 6 O at 2.08–2.18 Å
Li ×2 at 0.4990 0.8698 0.7549; neighbours 6 O at 2.06–2.15 Å
Li ×2 at 0.5063 0.6188 0.2508; neighbours 6 O at 2.05–2.18 Å
Li ×1 at 0.5000 0.0000 0.0000; neighbours 6 O at 2.08–2.14 Å
Li ×1 at 0.5000 0.5000 0.0000; neighbours 6 O at 2.09 Å
Cr ×2 at 0.9991 0.0605 0.6273; neighbours 6 O at 1.98–1.99 Å
Cr ×2 at 0.0005 0.4365 0.3740; neighbours 6 O at 1.98–2.00 Å
Cr ×2 at 0.0006 0.8118 0.1234; neighbours 6 O at 1.97–1.99 Å
Co ×2 at 0.0007 0.3139 0.1234; neighbours 6 O at 1.92–1.94 Å
O ×2 at 0.7811 0.6447 0.0580; neighbours 2 Co at 1.92 Å, 1 Cr at 1.98 Å, 3 Li at 2.09–2.14 Å
O ×2 at 0.2243 0.4703 0.1875; neighbours 1 Co at 1.94 Å, 2 Cr at 1.98 Å, 3 Li at 2.07–2.14 Å
O ×2 at 0.7708 0.4011 0.5615; neighbours 3 Cr at 1.99 Å, 3 Li at 2.10 Å
O ×2 at 0.2284 0.2239 0.6904; neighbours 3 Cr at 1.98 Å, 3 Li at 2.08–2.13 Å
O ×2 at 0.2238 0.8451 0.9380; neighbours 1 Co at 1.94 Å, 2 Cr at 1.97–1.98 Å, 3 Li at 2.06–2.13 Å
O ×2 at 0.7742 0.0194 0.8143; neighbours 1 Co at 1.94 Å, 2 Cr at 1.98 Å, 3 Li at 2.08–2.18 Å
O ×2 at 0.7717 0.9026 0.5598; neighbours 3 Cr at 1.98 Å, 3 Li at 2.08–2.15 Å
O ×2 at 0.2232 0.7216 0.6948; neighbours 1 Co at 1.94 Å, 2 Cr at 1.98 Å, 3 Li at 2.05–2.18 Å
Volume 135.0 Å³ per formula unit, formation energy -3468 kJ/mol

Li4CoCr3O8
Space group C2/m (No. 12), 32 atoms in the conventional cell
Cell: a = 10.047 Å, b = 5.734 Å, c = 4.962 Å, β = 109.19 °
Li ×4 at 0.7500 0.2500 0.0000; neighbours 6 O at 2.10 Å
Li ×4 at 0.7528 0.0000 0.5151; neighbours 6 O at 2.05–2.18 Å
Cr ×2 at 0.0000 0.5000 0.0000; neighbours 6 O at 1.98 Å
Cr ×4 at 0.0000 0.7522 0.5000; neighbours 6 O at 1.97 Å
Co ×2 at 0.0000 0.0000 0.0000; neighbours 6 O at 1.94 Å
O ×4 at 0.8879 0.0000 0.2514; neighbours 1 Co at 1.94 Å, 2 Cr at 1.97 Å, 3 Li at 2.10–2.17 Å
O ×4 at 0.1143 0.5000 0.7413; neighbours 3 Cr at 1.98 Å, 3 Li at 2.06–2.10 Å
O ×8 at 0.8879 0.7554 0.7618; neighbours 1 Co at 1.94 Å, 2 Cr at 1.98 Å, 3 Li at 2.05–2.18 Å
Volume 135.0 Å³ per formula unit, formation energy -3468 kJ/mol

---

Crystal structures (±0.7 kcal/mol per atom)

### Li3Co2CrO6
Space group C2/m (No. 12), 24 atoms in the conventional cell
Cell: a = 12.442 Å, b = 2.830 Å, c = 5.715 Å, β = 104.23 °
Li ×2 at 0.5000 0.5000 0.0000
Li ×4 at 0.8301 0.5000 0.6680
Cr ×2 at 0.5000 0.5000 0.5000
Co ×4 at 0.8326 0.5000 0.1641
O ×4 at 0.3366 0.5000 0.3953
O ×4 at 0.5066 0.0000 0.7428
O ×4 at 0.6749 0.5000 0.0653
Volume 97.5 Å³ per formula unit, formation energy -547 kcal/mol

### Li2CoCr3O8
Space group C2/m (No. 12), 28 atoms in the conventional cell
Cell: a = 9.801 Å, b = 5.753 Å, c = 5.746 Å, β = 125.18 °
Li ×4 at 0.3759 0.5000 0.6256
Cr ×2 at 0.0000 0.5000 0.5000
Cr ×4 at 0.2500 0.7500 0.0000
Co ×2 at 0.5000 0.0000 0.0000
O ×4 at 0.2454 0.5000 0.7754
O ×8 at 0.0148 0.7257 0.7704
O ×4 at 0.2389 0.5000 0.2163
Volume 132.4 Å³ per formula unit, formation energy -663 kcal/mol

### Li3Co2Cr3O12
Space group P2_1/c (No. 14), 80 atoms in the conventional cell
Cell: a = 8.593 Å, b = 9.133 Å, c = 14.759 Å, β = 124.35 °
Li ×4 at 0.8840 0.9141 0.8063
Li ×4 at 0.2168 0.4910 0.1557
Li ×4 at 0.4681 0.2233 0.3215
Cr ×4 at 0.0537 0.7500 0.0100
Cr ×4 at 0.7682 0.6208 0.6493
Cr ×4 at 0.4699 0.8818 0.3519
Co ×4 at 0.8465 0.9693 0.6086
Co ×4 at 0.3806 0.0296 0.1170
O ×4 at 0.1094 0.1227 0.0535
O ×4 at 0.6459 0.1258 0.5916
O ×4 at 0.9516 0.3334 0.8922
O ×4 at 0.3715 0.4247 0.3026
O ×4 at 0.0125 0.6289 0.9150
O ×4 at 0.7730 0.8104 0.6683
O ×4 at 0.6466 0.5900 0.5175
O ×4 at 0.3655 0.0034 0.2496
O ×4 at 0.4849 0.7225 0.3035
O ×4 at 0.2661 0.8197 0.0645
O ×4 at 0.9771 0.5364 0.7272
O ×4 at 0.6884 0.9450 0.4414
Volume 239.0 Å³ per formula unit, formation energy -819 kcal/mol

### Li3CoCr3O8
Space group P1 (No. 1), 30 atoms in the conventional cell
Cell: a = 5.034 Å, b = 5.702 Å, c = 10.302 Å, α = 106.05 °, β = 94.47 °, γ = 106.24 °
Li ×1 at 0.9980 0.9988 0.4970
Li ×1 at 0.9985 0.3787 0.7427
Li ×1 at 0.9996 0.4996 0.4994
Li ×1 at 0.9984 0.2416 0.0047
Li ×1 at 0.0038 0.6219 0.2564
Li ×1 at 0.0018 0.7641 0.0039
Cr ×1 at 0.4998 0.0664 0.3755
Cr ×1 at 0.4913 0.3086 0.8715
Cr ×1 at 0.4989 0.9320 0.6230
Cr ×1 at 0.4964 0.8096 0.8713
Cr ×1 at 0.5107 0.6918 0.1284
Cr ×1 at 0.5037 0.1915 0.1291
Co ×1 at 0.5084 0.4391 0.6244
Co ×1 at 0.4910 0.5596 0.3754
O ×1 at 0.7150 0.3462 0.3144
O ×1 at 0.7112 0.7002 0.5529
O ×1 at 0.7150 0.8259 0.3140
O ×1 at 0.7201 0.9579 0.0549
O ×1 at 0.7120 0.0927 0.8109
O ×1 at 0.7264 0.2108 0.5604
O ×1 at 0.7147 0.5731 0.8114
O ×1 at 0.7276 0.4595 0.0571
O ×1 at 0.2724 0.7883 0.4392
O ×1 at 0.2853 0.6531 0.6852
O ×1 at 0.2856 0.1745 0.6883
O ×1 at 0.2882 0.2983 0.4478
O ×1 at 0.2818 0.0472 0.9430
O ×1 at 0.2751 0.5351 0.9392
O ×1 at 0.2840 0.4225 0.1896
O ×1 at 0.2852 0.9113 0.1889
Volume 134.5 Å³ per formula unit, formation energy -737 kcal/mol